Relaxed crystal structure (calculated, machine-learned potential, ±0.7 kcal/mol per atom)

CsTbS2
Space group P6_3/mmc (No. 194), 8 atoms in the conventional cell
Cell: a = 4.071 Å, c = 15.919 Å
Cs ×2 at 0.3333 0.6667 0.2500; neighbours 6 S at 3.44 Å
Tb ×2 at 0.0000 0.0000 0.0000; neighbours 6 S at 2.77 Å
S ×4 at 0.3333 0.6667 0.5923; neighbours 3 Tb at 2.77 Å, 3 Cs at 3.44 Å
Volume 114.2 Å³ per formula unit, formation energy -197 kcal/mol
Same arrangement of atoms: TlInS2, CsHoS2, CsPrS2

---

Relaxed crystal structures (±5 kJ/mol per atom)

NdFe5
Space group P6/mmm (No. 191), 6 atoms in the conventional cell
Cell: a = 5.129 Å, c = 3.982 Å
Nd ×1 at 0.0000 0.0000 0.0000
Fe ×2 at 0.3333 0.6667 0.0000
Fe ×3 at 0.5000 0.0000 0.5000
Volume 90.7 Å³ per formula unit, formation energy 19 kJ/mol
Same arrangement of atoms: GdFe5, CaNi5, CaPt5, NdIr5

NaMg14Si
Space group P-6m2 (No. 187), 16 atoms in the conventional cell
Cell: a = 6.337 Å, c = 10.249 Å
Na ×1 at 0.0000 0.0000 0.5000
Mg ×3 at 0.9924 0.4962 0.0000
Mg ×3 at 0.0050 0.5025 0.5000
Mg ×6 at 0.1650 0.8350 0.2371
Mg ×2 at 0.6667 0.3333 0.2538
Si ×1 at 0.0000 0.0000 0.0000
Volume 356.5 Å³ per formula unit, formation energy 80 kJ/mol

Fe2O3F
Space group P1 (No. 1), 24 atoms in the conventional cell
Cell: a = 5.416 Å, b = 5.455 Å, c = 9.612 Å, α = 95.42 °, β = 103.33 °, γ = 114.34 °
Fe ×1 at 0.0015 0.0024 0.0013
Fe ×1 at 0.2343 0.2744 0.5179
Fe ×1 at 0.1293 0.6325 0.2555
Fe ×1 at 0.6208 0.1258 0.2536
Fe ×1 at 0.3756 0.8739 0.7458
Fe ×1 at 0.7594 0.7218 0.4828
Fe ×1 at 0.5134 0.4804 0.9860
Fe ×1 at 0.8737 0.3722 0.7473
O ×1 at 0.1187 0.3107 0.9008
O ×1 at 0.1455 0.9493 0.5958
O ×1 at 0.8903 0.6885 0.0994
O ×1 at 0.4130 0.2110 0.0961
O ×1 at 0.5983 0.2621 0.8419
O ×1 at 0.1577 0.4835 0.6590
O ×1 at 0.4105 0.7590 0.1687
O ×1 at 0.8370 0.0491 0.3992
O ×1 at 0.3490 0.5583 0.4024
O ×1 at 0.5963 0.7832 0.9038
O ×1 at 0.6473 0.4463 0.6011
O ×1 at 0.8300 0.5043 0.3385
F ×1 at 0.9324 0.2212 0.1491
F ×1 at 0.3064 0.0435 0.3510
F ×1 at 0.0773 0.7835 0.8528
F ×1 at 0.6825 0.9632 0.6504
Volume 61.5 Å³ per formula unit, formation energy -950 kJ/mol